Crystal structures (calculated, ±0.03 eV/atom)

Li3Mn2Si2O8
Space group P2_1 (No. 4), 30 atoms in the conventional cell
Cell: a = 5.038 Å, b = 9.812 Å, c = 6.684 Å, β = 90.56 °
Li ×2 at 0.5754 0.8123 0.7026
Li ×2 at 0.0612 0.6819 0.2500
Li ×2 at 0.0610 0.4239 0.0585
Mn ×2 at 0.4767 0.3860 0.7738
Mn ×2 at 0.9312 0.1361 0.2563
Si ×2 at 0.0661 0.9143 0.5037
Si ×2 at 0.5731 0.5898 0.0232
O ×2 at 0.0708 0.3749 0.7164
O ×2 at 0.9547 0.8313 0.6955
O ×2 at 0.3806 0.8719 0.4813
O ×2 at 0.0208 0.0739 0.5340
O ×2 at 0.5233 0.0974 0.2154
O ×2 at 0.4328 0.7027 0.1602
O ×2 at 0.4615 0.4332 0.0590
O ×2 at 0.8933 0.5972 0.0214
Volume 165.2 Å³ per formula unit, formation energy -2.589 eV/atom

---

Li2Mn2Si2O7
Space group Ama2 (No. 40), 52 atoms in the conventional cell
Cell: a = 13.177 Å, b = 8.450 Å, c = 5.009 Å
Li ×8 at 0.5819 0.7037 0.0498
Mn ×4 at 0.0000 0.5000 0.5260
Mn ×4 at 0.2500 0.4834 0.5195
Si ×8 at 0.3633 0.6440 0.0475
O ×4 at 0.2500 0.7278 0.1117
O ×8 at 0.1338 0.6048 0.7320
O ×8 at 0.8710 0.5167 0.2240
O ×8 at 0.0561 0.7705 0.1552
Volume 139.4 Å³ per formula unit, formation energy -2.698 eV/atom